Relaxed crystal structures (computed, ±1.2 kcal/mol per atom)

TiGe2
Space group Fddd (No. 70), 24 atoms in the conventional cell, origin choice 2
Cell: a = 5.019 Å, b = 8.570 Å, c = 8.766 Å
Ti ×8 at 0.1250 0.6250 0.6250; neighbours 10 Ge at 2.62–2.90 Å, 4 Ti at 3.31 Å
Ge ×16 at 0.6250 0.4562 0.6250; neighbours 5 Ti at 2.62–2.90 Å, 4 Ge at 2.63–2.87 Å
Volume 47.1 Å³ per formula unit, formation energy -30 kcal/mol

Ti6Ge5
Space group Ibam (No. 72), 44 atoms in the conventional cell
Cell: a = 7.905 Å, b = 16.870 Å, c = 5.214 Å
Ti ×8 at 0.8870 0.6413 0.5000; neighbours 7 Ge at 2.61–2.94 Å, 10 Ti at 3.14–3.64 Å
Ti ×8 at 0.7577 0.9366 0.5000; neighbours 7 Ge at 2.49–2.85 Å, 8 Ti at 3.14–3.64 Å
Ti ×8 at 0.0000 0.8088 0.7500; neighbours 6 Ge at 2.57–2.73 Å, 8 Ti at 2.61–3.43 Å
Ge ×8 at 0.7001 0.7891 0.5000; neighbours 9 Ti at 2.53–2.94 Å
Ge ×8 at 0.5962 0.5675 0.5000; neighbours 7 Ti at 2.49–2.85 Å, 1 Ge at 2.74 Å
Ge ×4 at 0.0000 0.5000 0.7500; neighbours 2 Ge at 2.61 Å, 8 Ti at 2.64–2.86 Å
Volume 173.8 Å³ per formula unit, formation energy -178 kcal/mol